Mixtures of solids and their lowest-energy products at 0 K (calculated)

Ac2O3 + 4 Al ⟶ AcAl3 + AcAlO3   -47 ± 4 kcal/mol
3 NiSe + 2 La ⟶ 3 Ni + La2Se3   -209 ± 7 kcal/mol

MoO3 + Ga2O3: no products of lower energy found

YbCl3 + FeCl2: no products of lower energy found

AsF3 + Y ⟶ As + YF3
Formation energies (kJ/mol): AsF3 -869; Y 0; As 0; YF3 -1734.
ΔE = 1×(0) + 1×(-1734) − 1×(-869) − 1×(0) = -865 ± 10 kJ/mol

ZnS + CdS: no products of lower energy found
PaCl5 + HgCl2: no products of lower energy found
LiBr + InBr3: no products of lower energy found
2 DyF3 + 3 Eu = 2 Dy + 3 EuF2   -52 ± 5 kcal/mol
GeO2 + Cs2O = Cs2GeO3   -61 ± 2 kcal/mol
3 ThF4 + 4 Nd = 3 Th + 4 NdF3   -108 ± 9 kcal/mol
AsI3 + TlI3: no products of lower energy found
TcI4 + PtI4: no products of lower energy found

PuO2 + K: no products of lower energy found

HfO2 + RuO2: no products of lower energy found

SiCl4 + SbCl5: no products of lower energy found

GaBr3 + SbBr3: no products of lower energy found

ZrTe2 + K2Te → K2ZrTe3
Formation energies (kJ/mol): ZrTe2 -297.12; K2Te -343.18; K2ZrTe3 -675.79.
ΔE = 1×(-675.79) − 1×(-297.12) − 1×(-343.18) ≈ -35 ± 17 kJ/mol

MoS2 + K2S: no products of lower energy found

BaO + Eu → Ba + EuO
Formation energies (kJ/mol): BaO -553; Eu 0; Ba 0; EuO -596.
ΔE = 1×(0) + 1×(-596) − 1×(-553) − 1×(0) = -43 ± 6 kJ/mol

Er2O3 + Re: no products of lower energy found

PdF2 + ZnF2: no products of lower energy found

BeI2 + Ca ⟶ Be + CaI2
Formation energies (kcal/mol): BeI2 -50; Ca 0; Be 0; CaI2 -128.
ΔE = 1×(0) + 1×(-128) − 1×(-50) − 1×(0) = -78 ± 1.8 kcal/mol

TiI4 + PmI3: no products of lower energy found

LuBr3 + Ta: no products of lower energy found
Tm2Te3 + ZrTe2: no products of lower energy found